## Mixtures of solids and their lowest-energy products at 0 K (computed)

3 PtS2 + 4 Y → 3 Pt + 2 Y2S3
Formation energies (kcal/mol): PtS2 -25.6; Y 0.0; Pt 0.0; Y2S3 -280.9.
ΔE = 3×(0.0) + 2×(-280.9) − 3×(-25.6) − 4×(0.0) ≈ -485 ± 10 kcal/mol

Tm2S3 + Ir2S3: no products of lower energy found

NaCl + PaCl5: no products of lower energy found

TmI3 + HfI4: no products of lower energy found

4 As2O3 + 24 K → 5 K3As + 3 K3AsO4
Formation energies (kcal/mol): As2O3 -159.029; K 0.000; K3As -38.036; K3AsO4 -363.466.
ΔE = 5×(-38.036) + 3×(-363.466) − 4×(-159.029) − 24×(0.000) ≈ -644 ± 18 kcal/mol

Mg3N2 + AcN: no products of lower energy found

4 P2S3 + 6 Pu → 4 P + P4S3 + 3 Pu2S3
Formation energies (kcal/mol): P2S3 -24.3; Pu 0.0; P 0.0; P4S3 -25.4; Pu2S3 -250.6.
ΔE = 4×(0.0) + 1×(-25.4) + 3×(-250.6) − 4×(-24.3) − 6×(0.0) ≈ -680 ± 50 kcal/mol

SnSe2 + 4 Cs → Sn + 2 Cs2Se
Formation energies (kcal/mol): SnSe2 -30.0; Cs 0.0; Sn 0.0; Cs2Se -89.4.
ΔE = 1×(0.0) + 2×(-89.4) − 1×(-30.0) − 4×(0.0) ≈ -149 ± 6 kcal/mol

---

PtS + Li2S: no products of lower energy found
CaI2 + Hg2I2: no products of lower energy found
PaCl5 + EuCl2: no products of lower energy found
2 CCl3 + 3 Be -> 2 C + 3 BeCl2   -13.28 ± 0.2 eV

---

9 PtS2 + 12 Al ⟶ 2 Pt3Al + 5 Al2S3 + 3 PtS   -715 ± 30 kcal/mol
Eu2S3 + Lu ⟶ 2 EuS + LuS   -93 ± 5 kcal/mol
IrTe2 + PdTe2: no products of lower energy found

---

PtS + Nd2S3: no products of lower energy found
16 YbCl3 + 7 Ti -> Ti7Cl16 + 16 YbCl2   -1485 ± 80 kJ/mol
3 PdF4 + 4 Co -> Pd + 4 CoF2 + 2 PdF2   -1772 ± 40 kJ/mol
Y2Se3 + 3 Eu -> 2 Y + 3 EuSe   -310 ± 30 kJ/mol

---

## Median bond lengths in relaxed crystals

| bond | neighbours | average length, median (Å) | average length, middle 80% (Å) | crystals | example |
| --- | --- | --- | --- | --- | --- |
| Pt–S | 4 | 2.33 | 2.31–2.35 | 20 | PtH48C32N6S4O8 |
| Pt–S | 6 | 2.38 | 2.37–2.39 | 8 | PtS2 |

---

## Mixtures of solids and their lowest-energy products at 0 K

PtS + Be = Pt + BeS   -1.85 ± 0.1 eV
Gd2Se3 + Zn: no products of lower energy found

---

3 PtS2 + 4 Tm = 3 Pt + 2 Tm2S3
Formation energies (kcal/mol): PtS2 -26; Tm 0; Pt 0; Tm2S3 -273.
ΔE = 3×(0) + 2×(-273) − 3×(-26) − 4×(0) = -468 ± 10 kcal/mol

3 OsS2 + 4 Ir = 3 Os + 2 Ir2S3
Formation energies (kcal/mol): OsS2 -33; Ir 0; Os 0; Ir2S3 -52.
ΔE = 3×(0) + 2×(-52) − 3×(-33) − 4×(0) = -5 ± 10 kcal/mol

FeS + Sr = Fe + SrS
Formation energies (kcal/mol): FeS -21.4; Sr 0.0; Fe 0.0; SrS -114.6.
ΔE = 1×(0.0) + 1×(-114.6) − 1×(-21.4) − 1×(0.0) ≈ -93 ± 2 kcal/mol

Y2Te3 + 6 K = 2 Y + 3 K2Te
Formation energies (kcal/mol): Y2Te3 -194; K 0; Y 0; K2Te -82.
ΔE = 2×(0) + 3×(-82) − 1×(-194) − 6×(0) = -52 ± 10 kcal/mol

3 NiBr2 + 2 Pm = 3 Ni + 2 PmBr3
Formation energies (kcal/mol): NiBr2 -49; Pm 0; Ni 0; PmBr3 -190.
ΔE = 3×(0) + 2×(-190) − 3×(-49) − 2×(0) = -233 ± 5 kcal/mol

UTe3 + PbTe: no products of lower energy found

Ac2S3 + K2S: no products of lower energy found

TmI3 + LaI3: no products of lower energy found

---

PtS2 + 2 Cu -> Cu2S + PtS
Formation energies (kJ/mol): PtS2 -107; Cu 0; Cu2S -80; PtS -79.
ΔE = 1×(-80) + 1×(-79) − 1×(-107) − 2×(0) = -52 ± 16 kJ/mol

6 PdTe + 5 Zr -> 2 ZrPd3 + 3 ZrTe2
Formation energies (kJ/mol): PdTe -75.0; Zr 0.0; ZrPd3 -341.3; ZrTe2 -297.1.
ΔE = 2×(-341.3) + 3×(-297.1) − 6×(-75.0) − 5×(0.0) ≈ -1124 ± 60 kJ/mol

RuF4 + RhF3: no products of lower energy found

3 NbI5 + 5 Nd -> 3 Nb + 5 NdI3
Formation energies (kJ/mol): NbI5 -277; Nd 0; Nb 0; NdI3 -594.
ΔE = 3×(0) + 5×(-594) − 3×(-277) − 5×(0) = -2139 ± 40 kJ/mol

Tb2Te3 + Ag: no products of lower energy found

CaO + As2O5 -> CaAs2O6
Formation energies (kJ/mol): CaO -635; As2O5 -913; CaAs2O6 -1809.
ΔE = 1×(-1809) − 1×(-635) − 1×(-913) = -261 ± 14 kJ/mol

RuF3 + MnF4 -> MnF3 + RuF4
Formation energies (kJ/mol): RuF3 -636; MnF4 -1109; MnF3 -1046; RuF4 -794.
ΔE = 1×(-1046) + 1×(-794) − 1×(-636) − 1×(-1109) = -95 ± 6 kJ/mol

Ga2Se3 + Yb2Se3: no products of lower energy found

---

2 PtS + Mo = 2 Pt + MoS2   -1.24 ± 0.17 eV
EuO + Sm2O3: no products of lower energy found
As2S3 + 2 Ag2S = Ag3AsS3 + AgAsS2   -0.37 ± 0.3 eV
Na2Se + P2Se5 = 2 Se + PSe + Na2PSe3   -1.17 ± 0.4 eV
BN + P3N5: no products of lower energy found
SnTe + Tm2Te3: no products of lower energy found
3 CCl4 + 4 Tm = 3 C + 4 TmCl3   -37.17 ± 0.4 eV
15 Sb2O3 + 15 Dy2O3 = 4 Sb + 4 Dy3Sb5O12 + 6 Dy3SbO7   -14.28 ± 0.8 eV
Al2O3 + CdO: no products of lower energy found
3 SmI3 + Al = AlI3 + 3 SmI2   -1.50 ± 0.3 eV

---

9 PtS2 + 12 Cr -> 2 CrPt3 + 5 Cr2S3 + 3 PtS
Formation energies (kJ/mol): PtS2 -107.2; Cr 0.0; CrPt3 -103.6; Cr2S3 -442.8; PtS -79.1.
ΔE = 2×(-103.6) + 5×(-442.8) + 3×(-79.1) − 9×(-107.2) − 12×(0.0) ≈ -1694 ± 130 kJ/mol

3 PbS + 2 Lu -> 3 Pb + Lu2S3
Formation energies (kJ/mol): PbS -95.5; Lu 0.0; Pb 0.0; Lu2S3 -1127.9.
ΔE = 3×(0.0) + 1×(-1127.9) − 3×(-95.5) − 2×(0.0) ≈ -841 ± 30 kJ/mol

PuSe2 + EuSe: no products of lower energy found